## Lowest-energy products of mixtures of solids, 0 K (calculated)

Tb2O3 + 2 Tm → 2 Tb + Tm2O3   -10 ± 3 kcal/mol
5 WBr6 + 6 Ta → 5 W + 6 TaBr5   -477 ± 18 kcal/mol
CO2 + 2 Zn → C + 2 ZnO   -66 ± 2 kcal/mol
ZnSe + Sr → Zn + SrSe   -67 ± 3 kcal/mol
2 RbCl + MnCl2 → Rb2MnCl4   -8 ± 1.2 kcal/mol
WCl6 + 2 Ho → W + 2 HoCl3   -316 ± 4 kcal/mol